# Crystal structure (computed, ±1.2 kcal/mol per atom)

### Ba3ZnHg10
Space group Pmm2 (No. 25), 28 atoms in the conventional cell
Cell: a = 7.022 Å, b = 16.954 Å, c = 6.227 Å
Ba ×1 at 0.5000 0.5000 0.4543; neighbours 16 Hg at 3.46–3.87 Å, 4 Ba at 5.03 Å
Ba ×1 at 0.0000 0.0000 0.5491; neighbours 12 Hg at 3.42–3.88 Å, 4 Zn at 3.54–3.72 Å, 4 Ba at 4.97 Å
Ba ×2 at 0.5000 0.8198 0.8278; neighbours 14 Hg at 3.52–3.79 Å, 2 Zn at 3.92 Å, 4 Ba at 4.70–4.97 Å
Ba ×2 at 0.0000 0.6843 0.1682; neighbours 15 Hg at 3.44–3.88 Å, 1 Zn at 3.60 Å, 4 Ba at 4.70–5.03 Å
Zn ×2 at 0.0000 0.1096 0.0324; neighbours 5 Hg at 2.68–2.77 Å, 5 Ba at 3.54–3.92 Å
Hg ×2 at 0.5000 0.2929 0.3539; neighbours 5 Hg at 2.81–2.96 Å, 5 Ba at 3.52–3.79 Å
Hg ×2 at 0.0000 0.1981 0.6755; neighbours 1 Zn at 2.68 Å, 4 Hg at 3.01–3.04 Å, 5 Ba at 3.45–3.74 Å
Hg ×4 at 0.7907 0.3527 0.6566; neighbours 6 Hg at 2.89–3.19 Å, 4 Ba at 3.44–3.72 Å
Hg ×4 at 0.7214 0.1445 0.3310; neighbours 1 Zn at 2.76 Å, 5 Hg at 2.96–3.14 Å, 4 Ba at 3.42–3.64 Å
Hg ×2 at 0.8004 0.5000 0.9751; neighbours 5 Hg at 2.80–3.19 Å, 4 Ba at 3.63–3.87 Å
Hg ×2 at 0.7066 0.0000 0.0214; neighbours 2 Zn at 2.77 Å, 3 Hg at 2.90–3.12 Å, 4 Ba at 3.59–3.88 Å
Hg ×1 at 0.5000 0.0000 0.5216; neighbours 4 Hg at 3.14 Å, 4 Ba at 3.52–3.60 Å
Hg ×1 at 0.0000 0.5000 0.4652; neighbours 4 Hg at 3.13 Å, 4 Ba at 3.51–3.63 Å
Hg ×2 at 0.5000 0.3832 0.9755; neighbours 5 Hg at 2.81–2.89 Å, 5 Ba at 3.56–3.88 Å
Volume 370.7 Å³ per formula unit, formation energy -154 kcal/mol